# Mixtures of solids and their lowest-energy products at 0 K (computed)

5 CuTe + 3 Na2Te = NaTe3 + 5 NaCuTe
Formation energies (kJ/mol): CuTe -25.12; Na2Te -321.47; NaTe3 -175.48; NaCuTe -189.64.
ΔE = 1×(-175.48) + 5×(-189.64) − 5×(-25.12) − 3×(-321.47) ≈ -34 ± 60 kJ/mol

TcBr4 + 4 Ag = Tc + 4 AgBr
Formation energies (kJ/mol): TcBr4 -209; Ag 0; Tc 0; AgBr -94.
ΔE = 1×(0) + 4×(-94) − 1×(-209) − 4×(0) = -167 ± 17 kJ/mol

---

# Cu tellurides (±0.7 kcal/mol per atom of the compound)

- Cu2Te: Te per Cu 0.50, formation energy per Cu -5 kcal/mol, formation energy per Te -10 kcal/mol
- Cu3Te2: Te per Cu 0.67, formation energy per Cu -5 kcal/mol, formation energy per Te -8 kcal/mol
- CuTe: Te per Cu 1.00, formation energy per Cu -6 kcal/mol, formation energy per Te -6 kcal/mol
- CuTe2: Te per Cu 2.00, formation energy per Cu -5 kcal/mol, formation energy per Te -3 kcal/mol

3 Cu2Te + Te → 2 Cu3Te2: -1 ± 9 kcal/mol, or -1 per Te
Cu3Te2 + Te → 3 CuTe: -2 ± 5 kcal/mol, or -2 per Te
CuTe + Te -> CuTe2: 1 ± 3 kcal/mol, or 1 per Te

---

# Mixtures of solids and their lowest-energy products at 0 K

2 CuTe + Mo → 2 Cu + MoTe2   -12 ± 4 kcal/mol
PdTe2 + Tm2Te3: no products of lower energy found
3 CdF2 + 2 Ti → 3 Cd + 2 TiF3   -157 ± 5 kcal/mol
SiBr4 + PmBr3: no products of lower energy found
AcI3 + 3 Rb → Ac + 3 RbI   -86 ± 3 kcal/mol
PtSe2 + ThSe2: no products of lower energy found
OsBr4 + AgBr: no products of lower energy found
Al2Se3 + Lu2Se3: no products of lower energy found
HgTe + BeTe: no products of lower energy found
2 SnBr2 + Pa → 2 Sn + PaBr4   -80 ± 3 kcal/mol

---

CuTe + 2 Na -> Cu + Na2Te
Formation energies (kJ/mol): CuTe −25; Na 0; Cu 0; Na2Te −321.
ΔE = 1×(0) + 1×(−321) − 1×(−25) − 2×(0) = −296 ± 15 kJ/mol

3 SnBr4 + 4 Tb -> 3 Sn + 4 TbBr3
Formation energies (kJ/mol): SnBr4 −371.1; Tb 0.0; Sn 0.0; TbBr3 −781.8.
ΔE = 3×(0.0) + 4×(−781.8) − 3×(−371.1) − 4×(0.0) ≈ −2014 ± 40 kJ/mol

BiCl3 + Ho -> Bi + HoCl3
Formation energies (kJ/mol): BiCl3 −388; Ho 0; Bi 0; HoCl3 −967.
ΔE = 1×(0) + 1×(−967) − 1×(−388) − 1×(0) = −579 ± 10 kJ/mol

NbBr5 + ZrBr4: no products of lower energy found

CaSe + K2Se: no products of lower energy found

2 Ag2O + Ir -> 4 Ag + IrO2
Formation energies (kJ/mol): Ag2O −35; Ir 0; Ag 0; IrO2 −250.
ΔE = 4×(0) + 1×(−250) − 2×(−35) − 1×(0) = −180 ± 13 kJ/mol